## Reaction energies between solids at 0 K (calculated, machine-learned potential)

SnS2 + Dy2S3 → Dy2SnS5
Formation energies (kcal/mol): SnS2 −36; Dy2S3 −276; Dy2SnS5 −314.
ΔE = 1×(−314) − 1×(−36) − 1×(−276) = −2 ± 4 kcal/mol

3 Na2O + 2 SO3 → Na6S2O9
Formation energies (kcal/mol): Na2O −99; SO3 −112; Na6S2O9 −777.
ΔE = 1×(−777) − 3×(−99) − 2×(−112) = −256 ± 9 kcal/mol

ZrF4 + ThF4 → ThZrF8
Formation energies (kcal/mol): ZrF4 −459; ThF4 −505; ThZrF8 −967.
ΔE = 1×(−967) − 1×(−459) − 1×(−505) = −3 ± 1.7 kcal/mol

Sb2O5 + 3 Nd2O3 → 2 Nd3SbO7
Formation energies (kcal/mol): Sb2O5 −243; Nd2O3 −432; Nd3SbO7 −820.
ΔE = 2×(−820) − 1×(−243) − 3×(−432) = −101 ± 8 kcal/mol